# Relaxed crystal structures (computed, ±0.05 eV/atom)

### K3Au5Pb
Space group Imma (No. 74), 36 atoms in the conventional cell
Cell: a = 5.621 Å, b = 19.528 Å, c = 8.355 Å
K ×4; neighbours 10 Au at 3.50–4.05 Å, 4 K at 3.52–3.79 Å, 3 Pb at 3.71–3.81 Å
K ×8; neighbours 10 Au at 3.31–3.67 Å, 4 K at 3.53–3.95 Å, 3 Pb at 3.65–4.27 Å
Pb ×4; neighbours 2 Au at 2.70 Å, 2 Pb at 3.14 Å, 9 K at 3.65–4.27 Å
Au ×8; neighbours 1 Pb at 2.70 Å, 3 Au at 2.74–2.83 Å, 6 K at 3.31–3.67 Å
Au ×4; neighbours 6 Au at 2.81–2.83 Å, 6 K at 3.44–3.59 Å
Au ×8; neighbours 6 Au at 2.74–2.81 Å, 6 K at 3.42–4.05 Å
Volume 229.3 Å³ per formula unit, formation energy −0.199 eV/atom

---

### RbKAu2
Space group Amm2 (No. 38), 8 atoms in the conventional cell
Cell: a = 3.989 Å, b = 7.560 Å, c = 8.236 Å
K ×2; neighbours 8 Au at 3.38–3.54 Å, 4 Rb at 3.64–4.60 Å, 2 K at 3.99 Å
Rb ×2; neighbours 8 Au at 3.41–3.52 Å, 4 K at 3.64–4.60 Å, 2 Rb at 3.99 Å
Au ×4; neighbours 1 Au at 3.02 Å, 4 K at 3.38–3.54 Å, 4 Rb at 3.41–3.52 Å
Volume 124.2 Å³ per formula unit, formation energy −0.099 eV/atom

---

# KAuZ3 in Pm-3m (No. 221): Z = F, Cl and Br (±0.03 eV/atom)

compound: KAuF3, KAuCl3, KAuBr3
a (Å): 4.387, 5.015, 5.273
volume per formula unit (Å³): 84.5, 126.1, 146.6
Z–Au distance (Å): 2.19, 2.51, 2.64
formation energy from the elements (eV/atom): -1.574, -1.024, -0.806